## Crystal structures (calculated, ±0.04 eV/atom)

### TlNdP4O12
Space group P2_1/c (No. 14), 72 atoms in the conventional cell
Cell: a = 10.384 Å, b = 9.018 Å, c = 12.883 Å, β = 125.16 °
Nd ×4 at 0.3160 0.7275 0.8164; neighbours 8 O at 2.37–2.46 Å
Tl ×4 at 0.2502 0.0647 0.0411; neighbours 4 O at 2.76–3.06 Å
P ×4 at 0.9776 0.9773 0.7252; neighbours 4 O at 1.48–1.60 Å
P ×4 at 0.3179 0.1736 0.3594; neighbours 4 O at 1.48–1.60 Å
P ×4 at 0.3834 0.4018 0.2386; neighbours 4 O at 1.48–1.60 Å
P ×4 at 0.1968 0.6028 0.0221; neighbours 4 O at 1.48–1.60 Å
O ×4 at 0.2714 0.2928 0.2511; neighbours 2 P at 1.60 Å
O ×4 at 0.0677 0.9105 0.2167; neighbours 1 P at 1.49 Å, 1 Nd at 2.46 Å, 1 Tl at 3.06 Å
O ×4 at 0.5131 0.3142 0.2525; neighbours 1 P at 1.48 Å, 1 Nd at 2.43 Å
O ×4 at 0.3681 0.0352 0.3303; neighbours 1 P at 1.48 Å, 1 Nd at 2.41 Å
O ×4 at 0.5727 0.0322 0.1763; neighbours 1 P at 1.49 Å, 1 Nd at 2.43 Å, 1 Tl at 2.76 Å
O ×4 at 0.1374 0.9120 0.8086; neighbours 1 P at 1.48 Å, 1 Nd at 2.45 Å, 1 Tl at 2.86 Å
O ×4 at 0.3003 0.6577 0.9860; neighbours 1 P at 1.48 Å, 1 Nd at 2.37 Å
O ×4 at 0.1491 0.3460 0.8342; neighbours 2 P at 1.60 Å
O ×4 at 0.2627 0.4475 0.0946; neighbours 2 P at 1.58–1.60 Å
O ×4 at 0.5805 0.7458 0.0141; neighbours 1 P at 1.49 Å, 1 Nd at 2.45 Å, 1 Tl at 2.82 Å
O ×4 at 0.1595 0.7974 0.5928; neighbours 1 P at 1.48 Å, 1 Nd at 2.44 Å
O ×4 at 0.9625 0.0433 0.6034; neighbours 2 P at 1.60 Å
Volume 246.6 Å³ per formula unit, formation energy -2.636 eV/atom

### ZnNdPO
Space group R-3m (No. 166), 24 atoms in the conventional cell
Cell: a = 3.956 Å, c = 30.801 Å
Nd ×6 at 0.3333 0.6667 0.0479; neighbours 4 O at 2.34–2.36 Å, 3 P at 3.05 Å, 3 Zn at 3.58 Å
Zn ×6 at 0.6667 0.3333 0.1372; neighbours 4 P at 2.40–2.55 Å, 3 Zn at 2.92 Å, 3 Nd at 3.58 Å
P ×6 at 0.6667 0.3333 0.2199; neighbours 4 Zn at 2.40–2.55 Å, 3 Nd at 3.05 Å
O ×6 at 0.0000 0.0000 0.3052; neighbours 4 Nd at 2.34–2.36 Å
Volume 69.6 Å³ per formula unit, formation energy -2.073 eV/atom
Same arrangement of atoms: ZnPrPO, ZnYPO, ZnSmPO, ZnGdPO

### NdZr6P9O36
Space group P-3c1 (No. 165), 104 atoms in the conventional cell
Cell: a = 8.788 Å, c = 22.912 Å
Nd ×2 at 0.0000 0.0000 0.5000; neighbours 6 O at 2.42 Å
Zr ×4 at 0.3333 0.6667 0.5278; neighbours 6 O at 2.04–2.10 Å
Zr ×4 at 0.0000 0.0000 0.6502; neighbours 6 O at 1.99–2.19 Å
Zr ×4 at 0.3333 0.6667 0.8124; neighbours 6 O at 2.03–2.08 Å
P ×12 at 0.3753 0.3208 0.5794; neighbours 4 O at 1.51–1.57 Å
P ×6 at 0.2918 0.0000 0.7500; neighbours 4 O at 1.50–1.54 Å
O ×12 at 0.4516 0.2833 0.5251; neighbours 1 P at 1.52 Å, 1 Zr at 2.10 Å
O ×12 at 0.3772 0.4943 0.5745; neighbours 1 P at 1.52 Å, 1 Zr at 2.04 Å
O ×12 at 0.1792 0.1691 0.5817; neighbours 1 P at 1.57 Å, 1 Zr at 2.19 Å, 1 Nd at 2.42 Å
O ×12 at 0.0324 0.2053 0.6965; neighbours 1 P at 1.54 Å, 1 Zr at 1.99 Å
O ×12 at 0.4677 0.3176 0.6345; neighbours 1 P at 1.51 Å, 1 Zr at 2.08 Å
O ×12 at 0.4689 0.1600 0.7399; neighbours 1 P at 1.50 Å, 1 Zr at 2.03 Å
Volume 766.2 Å³ per formula unit, formation energy -3.098 eV/atom
Same arrangement of atoms: YZr6P9O36, PrZr6P9O36, TbZr6P9O36, DyZr6P9O36

### NdPaO4
Space group I4_1/amd (No. 141), 24 atoms in the conventional cell, origin choice 2
Cell: a = 5.447 Å, c = 10.770 Å
Nd ×4 at 0.5000 0.7500 0.8750; neighbours 8 O at 2.41 Å
Pa ×4 at 0.0000 0.2500 0.8750; neighbours 8 O at 2.30 Å
O ×16 at 0.2324 0.5000 0.0000; neighbours 2 Pa at 2.30 Å, 2 Nd at 2.41 Å
Volume 79.9 Å³ per formula unit, formation energy -4.036 eV/atom
Same arrangement of atoms: YUO4, TbCeO4, NaErF4, NaHoF4